# Relaxed crystal structures (computed, machine-learned potential, ±0.07 eV/atom)

K3Co
Space group Pm (No. 6), 8 atoms in the conventional cell
Cell: a = 7.788 Å, b = 4.704 Å, c = 11.235 Å, β = 90.67 °
K ×1 at 0.9674 0.5000 0.5282; neighbours 1 Co at 3.76 Å, 12 K at 4.37–4.75 Å
K ×1 at 0.4603 0.5000 0.9715; neighbours 1 Co at 3.74 Å, 12 K at 4.36–4.74 Å
K ×1 at 0.1763 0.0000 0.2360; neighbours 4 Co at 3.48 Å, 10 K at 3.90–4.83 Å
K ×1 at 0.6766 0.0000 0.2637; neighbours 4 Co at 3.47–3.49 Å, 10 K at 3.90–4.84 Å
K ×1 at 0.9483 0.0000 0.8782; neighbours 2 Co at 3.46 Å, 12 K at 4.38–4.92 Å
K ×1 at 0.4562 0.0000 0.6218; neighbours 2 Co at 3.45 Å, 12 K at 4.39–4.92 Å
Co ×1 at 0.9047 0.5000 0.1020; neighbours 7 K at 3.46–3.74 Å
Co ×1 at 0.4102 0.5000 0.3986; neighbours 7 K at 3.45–3.76 Å
Volume 205.8 Å³ per formula unit, formation energy 0.628 eV/atom

BaTi6O13
Space group P-1 (No. 2), 40 atoms in the conventional cell
Cell: a = 7.438 Å, b = 7.496 Å, c = 9.826 Å, α = 72.57 °, β = 74.68 °, γ = 61.07 °
Ba ×2 at 0.6762 0.0293 0.1300; neighbours 12 O at 2.79–3.20 Å
Ti ×2 at 0.2091 0.4578 0.0192; neighbours 6 O at 1.81–2.14 Å, 1 Ti at 2.82 Å
Ti ×2 at 0.1307 0.2751 0.4990; neighbours 6 O at 1.90–2.08 Å, 1 Ti at 2.87 Å
Ti ×2 at 0.9231 0.9170 0.7675; neighbours 6 O at 1.79–2.29 Å
Ti ×2 at 0.3184 0.6287 0.2474; neighbours 6 O at 1.85–2.10 Å
Ti ×2 at 0.2459 0.4944 0.7205; neighbours 6 O at 1.86–2.15 Å, 1 Ti at 2.82 Å
Ti ×2 at 0.4088 0.8450 0.4961; neighbours 6 O at 1.85–2.09 Å, 1 Ti at 2.87 Å
O ×2 at 0.1681 0.0095 0.6138; neighbours 3 Ti at 1.90–2.29 Å, 1 Ba at 2.92 Å
O ×2 at 0.5617 0.6779 0.1399; neighbours 3 Ti at 1.95–2.06 Å, 2 Ba at 3.11–3.20 Å
O ×2 at 0.9817 0.2754 0.3671; neighbours 3 Ti at 1.91–2.00 Å
O ×2 at 0.1172 0.5538 0.3904; neighbours 3 Ti at 1.93–2.01 Å
O ×2 at 0.3730 0.4539 0.1279; neighbours 2 Ti at 1.81–1.85 Å, 1 Ba at 2.87 Å
O ×2 at 0.1588 0.7060 0.8594; neighbours 3 Ti at 1.92–2.15 Å, 1 Ba at 2.83 Å
O ×2 at 0.1253 0.8679 0.1456; neighbours 2 Ti at 1.86–1.89 Å, 2 Ba at 2.80–2.98 Å
O ×2 at 0.2598 0.1681 0.1104; neighbours 2 Ti at 1.79–1.97 Å, 2 Ba at 2.79–2.97 Å
O ×2 at 0.7249 0.1535 0.6389; neighbours 3 Ti at 1.85–2.10 Å
O ×2 at 0.6908 0.7119 0.3767; neighbours 3 Ti at 1.86–2.08 Å, 1 Ba at 2.83 Å
O ×2 at 0.9443 0.5840 0.1165; neighbours 3 Ti at 1.85–2.14 Å, 1 Ba at 2.97 Å
O ×2 at 0.6019 0.8746 0.6003; neighbours 3 Ti at 1.91–2.09 Å, 1 Ba at 2.94 Å
O ×2 at 0.4552 0.5837 0.6252; neighbours 3 Ti at 1.90–2.06 Å
Volume 226.4 Å³ per formula unit, formation energy -3.335 eV/atom

Th2Tl
Space group I4/mcm (No. 140), 12 atoms in the conventional cell
Cell: a = 7.717 Å, c = 6.148 Å
Th ×8 at 0.1538 0.6538 0.5000; neighbours 4 Tl at 3.30 Å, 11 Th at 3.36–4.13 Å
Tl ×4 at 0.5000 0.5000 0.7500; neighbours 2 Tl at 3.07 Å, 8 Th at 3.30 Å
Volume 91.5 Å³ per formula unit, formation energy -0.299 eV/atom
Same arrangement of atoms: Ta2Ni, Hf2Si, Th2Ga, Ca2Mg

BaBi6P4O20
Space group P-1 (No. 2), 31 atoms in the conventional cell
Cell: a = 7.029 Å, b = 7.593 Å, c = 9.144 Å, α = 107.68 °, β = 92.67 °, γ = 111.88 °
Ba ×1 at 0.0000 0.5000 0.0000; neighbours 10 O at 2.65–3.03 Å
Bi ×2 at 0.4331 0.2843 0.0780; neighbours 8 O at 2.27–2.79 Å
Bi ×2 at 0.7991 0.8082 0.3317; neighbours 6 O at 2.13–2.86 Å
Bi ×2 at 0.6733 0.3821 0.4912; neighbours 6 O at 2.15–2.76 Å
P ×2 at 0.6453 0.0905 0.7351; neighbours 4 O at 1.53–1.54 Å
P ×2 at 0.9542 0.2272 0.2441; neighbours 4 O at 1.54 Å
O ×2 at 0.6352 0.1586 0.9098; neighbours 1 P at 1.54 Å, 1 Bi at 2.37 Å, 1 Ba at 2.74 Å
O ×2 at 0.8664 0.6779 0.8356; neighbours 1 P at 1.54 Å, 1 Bi at 2.37 Å, 1 Ba at 2.65 Å
O ×2 at 0.9630 0.7248 0.5830; neighbours 1 P at 1.54 Å, 2 Bi at 2.49–2.86 Å
O ×2 at 0.2010 0.6728 0.7600; neighbours 1 P at 1.55 Å, 2 Bi at 2.47–2.76 Å, 1 Ba at 3.03 Å
O ×2 at 0.5236 0.8820 0.3583; neighbours 1 P at 1.54 Å, 2 Bi at 2.21–2.76 Å
O ×2 at 0.8474 0.9956 0.1625; neighbours 1 P at 1.54 Å, 2 Bi at 2.36–2.62 Å
O ×2 at 0.4390 0.4643 0.6304; neighbours 4 Bi at 2.15–2.64 Å
O ×2 at 0.6681 0.5979 0.1013; neighbours 3 Bi at 2.13–2.29 Å, 1 Ba at 2.82 Å
O ×2 at 0.6103 0.8661 0.6772; neighbours 1 P at 1.54 Å, 2 Bi at 2.25–2.79 Å
O ×2 at 0.8589 0.2199 0.7112; neighbours 1 P at 1.53 Å, 1 Bi at 2.53 Å, 1 Ba at 2.69 Å
Volume 424.4 Å³ per formula unit, formation energy -2.092 eV/atom

NaCaHfPS2O12
Space group Cc (No. 9), 216 atoms in the conventional cell
Cell: a = 15.298 Å, b = 9.008 Å, c = 23.049 Å, β = 91.11 °
Na ×4 at 0.0561 0.9712 0.4998; neighbours 5 O at 2.33–3.04 Å
Na ×4 at 0.4291 0.9704 0.8224; neighbours 6 O at 2.31–3.04 Å
Na ×4 at 0.5859 0.8477 0.1503; neighbours 6 O at 2.28–2.76 Å
Ca ×4 at 0.4967 0.5187 0.6475; neighbours 6 O at 2.19–2.29 Å
Ca ×4 at 0.3262 0.9911 0.9703; neighbours 6 O at 2.25–2.32 Å
Ca ×4 at 0.6634 0.0095 0.3045; neighbours 6 O at 2.22–2.31 Å
Hf ×4 at 0.0024 0.0007 0.3546; neighbours 6 O at 2.01–2.12 Å
Hf ×4 at 0.3301 0.0098 0.6838; neighbours 6 O at 2.00–2.16 Å
Hf ×4 at 0.6694 0.9873 0.0171; neighbours 6 O at 1.97–2.14 Å
P ×4 at 0.4829 0.7803 0.2506; neighbours 4 O at 1.49–1.56 Å
P ×4 at 0.1915 0.8557 0.5770; neighbours 4 O at 1.50–1.56 Å
P ×4 at 0.5279 0.8343 0.9114; neighbours 4 O at 1.50–1.56 Å
S ×4 at 0.1515 0.8768 0.2553; neighbours 4 O at 1.44–1.50 Å
S ×4 at 0.3583 0.3280 0.2537; neighbours 4 O at 1.44–1.51 Å
S ×4 at 0.3229 0.2958 0.5835; neighbours 4 O at 1.44–1.50 Å
S ×4 at 0.4809 0.8880 0.5842; neighbours 4 O at 1.43–1.51 Å
S ×4 at 0.6530 0.2687 0.9172; neighbours 4 O at 1.43–1.51 Å
S ×4 at 0.8190 0.8769 0.9180; neighbours 4 O at 1.43–1.51 Å
O ×4 at 0.4775 0.6817 0.3060; neighbours 1 P at 1.56 Å, 1 Hf at 2.01 Å
O ×4 at 0.1134 0.9502 0.3075; neighbours 1 S at 1.50 Å, 1 Hf at 2.08 Å
O ×4 at 0.4195 0.3635 0.3039; neighbours 1 S at 1.51 Å, 1 Hf at 2.11 Å, 1 Na at 3.04 Å
O ×4 at 0.4969 0.3122 0.6978; neighbours 1 P at 1.49 Å, 1 Ca at 2.19 Å, 1 Na at 2.28 Å
O ×4 at 0.8816 0.0885 0.7032; neighbours 1 S at 1.44 Å, 1 Ca at 2.29 Å
O ×4 at 0.5826 0.6478 0.7126; neighbours 1 S at 1.44 Å, 1 Ca at 2.29 Å
O ×4 at 0.3139 0.2045 0.6377; neighbours 1 S at 1.50 Å, 1 Hf at 2.06 Å
O ×4 at 0.4454 0.9614 0.6375; neighbours 1 S at 1.51 Å, 1 Hf at 2.12 Å, 1 Na at 2.76 Å
O ×4 at 0.2621 0.8940 0.6241; neighbours 1 P at 1.55 Å, 1 Hf at 2.00 Å
O ×4 at 0.3362 0.8007 0.0348; neighbours 1 S at 1.44 Å, 1 Ca at 2.27 Å
O ×4 at 0.2086 0.0727 0.0197; neighbours 1 P at 1.50 Å, 1 Ca at 2.27 Å, 1 Na at 2.40 Å
O ×4 at 0.4204 0.1010 0.0363; neighbours 1 S at 1.43 Å, 1 Ca at 2.30 Å
O ×4 at 0.6440 0.1945 0.9749; neighbours 1 S at 1.50 Å, 1 Hf at 2.14 Å
O ×4 at 0.7814 0.9449 0.9717; neighbours 1 S at 1.51 Å, 1 Hf at 2.06 Å
O ×4 at 0.5944 0.8800 0.9606; neighbours 1 P at 1.56 Å, 1 Hf at 1.97 Å
O ×4 at 0.6334 0.8338 0.3713; neighbours 1 S at 1.43 Å, 1 Ca at 2.26 Å
O ×4 at 0.5612 0.1318 0.3520; neighbours 1 P at 1.50 Å, 1 Ca at 2.22 Å, 1 Na at 2.31 Å
O ×4 at 0.7718 0.0705 0.3678; neighbours 1 S at 1.43 Å, 1 Ca at 2.26 Å
O ×4 at 0.5841 0.6119 0.4161; neighbours 1 S at 1.51 Å, 1 Hf at 2.12 Å, 1 Na at 2.35 Å
O ×4 at 0.5199 0.3374 0.4164; neighbours 1 P at 1.56 Å, 1 Hf at 2.06 Å, 1 Na at 2.33 Å
O ×4 at 0.9103 0.0658 0.4161; neighbours 1 S at 1.49 Å, 1 Hf at 2.10 Å, 1 Na at 3.04 Å
O ×4 at 0.8934 0.9012 0.5905; neighbours 1 S at 1.44 Å, 1 Ca at 2.29 Å
O ×4 at 0.5053 0.7364 0.5966; neighbours 1 S at 1.44 Å, 1 Ca at 2.29 Å
O ×4 at 0.6009 0.3955 0.5977; neighbours 1 P at 1.52 Å, 1 Ca at 2.27 Å, 2 Na at 2.44–2.52 Å
O ×4 at 0.3939 0.1347 0.7456; neighbours 1 P at 1.56 Å, 1 Hf at 2.05 Å, 1 Na at 2.36 Å
O ×4 at 0.3715 0.8350 0.7422; neighbours 1 S at 1.51 Å, 1 Hf at 2.16 Å, 1 Na at 2.37 Å
O ×4 at 0.2164 0.0148 0.7321; neighbours 1 S at 1.50 Å, 1 Hf at 2.08 Å
O ×4 at 0.2379 0.8374 0.9135; neighbours 1 S at 1.44 Å, 1 Ca at 2.32 Å
O ×4 at 0.3202 0.2175 0.9231; neighbours 1 S at 1.44 Å, 1 Ca at 2.31 Å
O ×4 at 0.4410 0.9087 0.9202; neighbours 1 P at 1.51 Å, 1 Ca at 2.25 Å, 1 Na at 2.33 Å
O ×4 at 0.7386 0.1235 0.0771; neighbours 1 S at 1.49 Å, 1 Hf at 2.12 Å
O ×4 at 0.6935 0.8175 0.0720; neighbours 1 P at 1.56 Å, 1 Hf at 2.02 Å, 1 Na at 2.48 Å
O ×4 at 0.5619 0.0235 0.0730; neighbours 1 S at 1.50 Å, 1 Hf at 2.13 Å, 1 Na at 2.41 Å
O ×4 at 0.5530 0.8978 0.2561; neighbours 1 P at 1.51 Å, 1 Ca at 2.24 Å, 2 Na at 2.54–2.73 Å
O ×4 at 0.6973 0.2431 0.2711; neighbours 1 S at 1.44 Å, 1 Ca at 2.30 Å
O ×4 at 0.7691 0.8509 0.2700; neighbours 1 S at 1.44 Å, 1 Ca at 2.31 Å
Volume 264.6 Å³ per formula unit, formation energy -2.509 eV/atom

Li2MgCr3Se3S3O24
Space group P1 (No. 1), 36 atoms in the conventional cell
Cell: a = 8.349 Å, b = 8.362 Å, c = 8.915 Å, α = 89.83 °, β = 62.32 °, γ = 61.12 °
Li ×1 at 0.5887 0.8342 0.6406; neighbours 4 O at 1.93–1.98 Å
Li ×1 at 0.9494 0.2378 0.6292; neighbours 4 O at 1.90–2.03 Å
Mg ×1 at 0.2921 0.8487 0.5398; neighbours 6 O at 1.99–2.19 Å
Cr ×1 at 0.7031 0.1491 0.4516; neighbours 6 O at 1.95–2.01 Å
Cr ×1 at 0.2838 0.3498 0.0718; neighbours 6 O at 1.95–2.01 Å
Cr ×1 at 0.7152 0.6455 0.9336; neighbours 6 O at 1.99–2.33 Å
Se ×1 at 0.8057 0.7425 0.2544; neighbours 4 O at 1.60–1.64 Å
Se ×1 at 0.4860 0.5413 0.7535; neighbours 4 O at 1.60–1.66 Å
Se ×1 at 0.5052 0.4515 0.2412; neighbours 4 O at 1.62–1.64 Å
S ×1 at 0.7786 0.9713 0.7496; neighbours 4 O at 1.45–1.51 Å
S ×1 at 0.1956 0.0503 0.2572; neighbours 4 O at 1.44–1.49 Å
S ×1 at 0.2282 0.2418 0.7398; neighbours 4 O at 1.46–1.48 Å
O ×1 at 0.7383 0.9641 0.2861; neighbours 1 Se at 1.64 Å, 1 Cr at 1.96 Å
O ×1 at 0.6189 0.7306 0.4234; neighbours 1 Se at 1.64 Å, 1 Li at 1.98 Å, 1 Mg at 2.07 Å
O ×1 at 0.3225 0.6668 0.6924; neighbours 1 Se at 1.60 Å, 1 Mg at 2.04 Å
O ×1 at 0.7348 0.9720 0.6031; neighbours 1 S at 1.51 Å, 1 Li at 1.98 Å, 1 Cr at 2.01 Å
O ×1 at 0.3890 0.9000 0.1027; neighbours 1 S at 1.44 Å, 1 Cr at 2.20 Å
O ×1 at 0.0289 0.5985 0.2487; neighbours 1 Se at 1.63 Å, 1 Cr at 1.99 Å
O ×1 at 0.9519 0.0044 0.6958; neighbours 1 S at 1.46 Å, 1 Li at 2.03 Å, 1 Mg at 2.11 Å
O ×1 at 0.6111 0.6406 0.7619; neighbours 1 Se at 1.64 Å, 1 Li at 1.93 Å, 1 Cr at 2.09 Å
O ×1 at 0.3562 0.5228 0.9480; neighbours 1 Se at 1.62 Å, 1 Cr at 1.97 Å
O ×1 at 0.1929 0.3024 0.9121; neighbours 1 S at 1.46 Å, 1 Cr at 2.01 Å
O ×1 at 0.8414 0.7843 0.7763; neighbours 1 S at 1.45 Å, 1 Cr at 2.05 Å
O ×1 at 0.6901 0.3273 0.6130; neighbours 1 Se at 1.66 Å, 1 Li at 2.00 Å, 1 Cr at 2.00 Å
O ×1 at 0.3206 0.6653 0.3722; neighbours 1 Se at 1.62 Å, 1 Mg at 1.99 Å
O ×1 at 0.1341 0.2389 0.2254; neighbours 1 S at 1.48 Å, 1 Cr at 1.95 Å
O ×1 at 0.8364 0.6793 0.0687; neighbours 1 Se at 1.60 Å, 1 Cr at 1.99 Å
O ×1 at 0.6597 0.4518 0.0443; neighbours 1 Se at 1.63 Å, 1 Cr at 2.03 Å
O ×1 at 0.3911 0.3427 0.2276; neighbours 1 Se at 1.64 Å, 1 Cr at 1.96 Å
O ×1 at 0.0162 0.0255 0.3056; neighbours 1 S at 1.47 Å, 1 Cr at 1.96 Å
O ×1 at 0.0296 0.3546 0.7397; neighbours 1 S at 1.46 Å, 1 Li at 1.90 Å, 1 Cr at 2.33 Å
O ×1 at 0.5821 0.1214 0.9073; neighbours 1 S at 1.46 Å, 1 Cr at 2.01 Å
O ×1 at 0.2220 0.0527 0.4107; neighbours 1 S at 1.49 Å, 1 Li at 1.97 Å, 1 Mg at 2.06 Å
O ×1 at 0.6652 0.3286 0.3119; neighbours 1 Se at 1.64 Å, 1 Cr at 1.95 Å
O ×1 at 0.3906 0.2722 0.6021; neighbours 1 S at 1.48 Å, 1 Cr at 1.96 Å
O ×1 at 0.3016 0.0387 0.6997; neighbours 1 S at 1.48 Å, 1 Li at 1.95 Å, 1 Mg at 2.19 Å
Volume 462.5 Å³ per formula unit, formation energy -1.636 eV/atom